AlH3O3 polymorphs (computed, ±7 meV/atom)

a) P2_12_12_1, 46.4 Å³ per formula unit, energy above the lowest 0 meV/atom
   Al: 6 O at 1.89–1.94 Å
   H: 1 O at 0.97 Å
   O: 1 H at 0.97 Å, 2 Al at 1.89–1.94 Å
b) Pbca, 50.4 Å³ per formula unit, energy above the lowest 8 meV/atom
   Al: 6 O at 1.87–1.92 Å
   H: 1 O at 0.96 Å
   O: 1 H at 0.96 Å, 2 Al at 1.87–1.92 Å
c) Cm, 50.4 Å³ per formula unit, energy above the lowest 14 meV/atom
   Al: 6 O at 1.87–1.92 Å
   H: 1 O at 0.96 Å
   O: 1 H at 0.96 Å, 2 Al at 1.87–1.92 Å
d) P-1, 51.5 Å³ per formula unit, energy above the lowest 15 meV/atom
   Al: 6 O at 1.86–1.91 Å
   H: 1 O at 0.96 Å
   O: 1 H at 0.96 Å, 2 Al at 1.86–1.91 Å
e) C2/m, 51.1 Å³ per formula unit, energy above the lowest 18 meV/atom
   Al: 6 O at 1.86–1.93 Å
   H: 1 O at 0.96 Å
   O: 1 H at 0.96 Å, 2 Al at 1.86–1.93 Å
f) P2_1, 50.9 Å³ per formula unit, energy above the lowest 17 meV/atom
   Al: 6 O at 1.87–1.93 Å
   H: 1 O at 0.96–0.97 Å
   O: 1 H at 0.96–0.97 Å, 2 Al at 1.87–1.93 Å

* * *

Crystal structures (±0.05 eV/atom)

AlH3O3
Space group P1 (No. 1), 56 atoms in the conventional cell
Cell: a = 5.050 Å, b = 8.530 Å, c = 9.569 Å, α = 89.46 °, β = 88.97 °, γ = 88.66 °
Al ×1 at 0.0130 0.6556 0.4919; neighbours 6 O at 1.84–2.10 Å
Al ×1 at 0.4789 0.1792 0.9967; neighbours 6 O at 1.83–1.93 Å
Al ×1 at 0.9899 0.3145 0.5080; neighbours 6 O at 1.81–1.98 Å
Al ×1 at 0.4989 0.8379 0.9970; neighbours 6 O at 1.83–1.94 Å
Al ×1 at 0.5302 0.8340 0.4950; neighbours 6 O at 1.81–2.08 Å
Al ×1 at 0.9824 0.3384 0.9972; neighbours 6 O at 1.86–1.93 Å
Al ×1 at 0.4796 0.1617 0.5086; neighbours 6 O at 1.81–1.97 Å
Al ×1 at 0.0030 0.6741 0.9979; neighbours 6 O at 1.85–1.97 Å
H ×1 at 0.4694 0.5931 0.3926; neighbours 1 O at 0.97 Å
H ×1 at 0.1706 0.1864 0.7843; neighbours 1 O at 1.01 Å
H ×1 at 0.6690 0.3119 0.7061; neighbours 1 O at 0.98 Å
H ×1 at 0.8494 0.9397 0.1129; neighbours 1 O at 0.97 Å
H ×1 at 0.8986 0.0775 0.3968; neighbours 1 O at 0.97 Å
H ×1 at 0.7019 0.6991 0.7934; neighbours 1 O at 0.97 Å
H ×1 at 0.1164 0.9463 0.6008; neighbours 1 O at 1.01 Å
H ×1 at 0.1926 0.8161 0.7130; neighbours 1 O at 1.00 Å
H ×1 at 0.2747 0.3028 0.2037; neighbours 1 O at 0.97 Å
H ×1 at 0.3950 0.9985 0.2943; neighbours 1 O at 0.97 Å
H ×1 at 0.1073 0.5049 0.7943; neighbours 1 O at 0.97 Å
H ×1 at 0.5626 0.4310 0.8930; neighbours 1 O at 0.97 Å
H ×1 at 0.6135 0.9937 0.7069; neighbours 1 O at 0.97 Å
H ×1 at 0.6595 0.5215 0.1091; neighbours 1 O at 0.97 Å
H ×1 at 0.8856 0.4904 0.2948; neighbours 1 O at 0.98 Å
H ×1 at 0.8124 0.0364 0.8787; neighbours 1 O at 0.96 Å
H ×1 at 0.3162 0.4596 0.6147; neighbours 1 O at 0.97 Å
H ×1 at 0.1709 0.0234 0.1191; neighbours 1 O at 0.96 Å
H ×1 at 0.8345 0.8087 0.2918; neighbours 1 O at 0.97 Å
H ×1 at 0.3034 0.6979 0.2005; neighbours 1 O at 0.97 Å
H ×1 at 0.4242 0.3927 0.3709; neighbours 1 O at 0.96 Å
H ×1 at 0.1349 0.9394 0.8819; neighbours 1 O at 0.97 Å
H ×1 at 0.6405 0.5721 0.6160; neighbours 1 O at 0.97 Å
H ×1 at 0.7859 0.1936 0.2033; neighbours 1 O at 0.98 Å
O ×1 at 0.3425 0.6792 0.3994; neighbours 1 H at 0.97 Å, 2 Al at 1.88 Å
O ×1 at 0.1600 0.1809 0.8894; neighbours 1 H at 1.01 Å, 2 Al at 1.90–1.92 Å
O ×1 at 0.6577 0.3289 0.6054; neighbours 1 H at 0.98 Å, 2 Al at 1.91–1.95 Å
O ×1 at 0.8061 0.8300 0.1082; neighbours 1 H at 0.97 Å, 2 Al at 1.90–1.95 Å
O ×1 at 0.8065 0.1781 0.3941; neighbours 1 H at 0.97 Å, 2 Al at 1.87–1.97 Å
O ×1 at 0.6934 0.6940 0.8947; neighbours 1 H at 0.97 Å, 2 Al at 1.83–1.87 Å
O ×1 at 0.1776 0.8337 0.6097; neighbours 2 H at 1.00 Å, 2 Al at 2.08–2.10 Å
O ×1 at 0.2870 0.3205 0.1032; neighbours 1 H at 0.97 Å, 2 Al at 1.83–1.86 Å
O ×1 at 0.3788 0.9925 0.3950; neighbours 1 H at 0.97 Å, 2 Al at 1.81–1.90 Å
O ×1 at 0.1322 0.5057 0.8947; neighbours 1 H at 0.97 Å, 2 Al at 1.85–1.89 Å
O ×1 at 0.6362 0.9924 0.6061; neighbours 1 H at 0.97 Å, 2 Al at 1.82–1.88 Å
O ×1 at 0.8509 0.5111 0.1096; neighbours 1 H at 0.97 Å, 2 Al at 1.91–1.93 Å
O ×1 at 0.8614 0.4933 0.3962; neighbours 1 H at 0.98 Å, 2 Al at 1.85–1.96 Å
O ×1 at 0.6268 0.0146 0.8891; neighbours 1 H at 0.96 Å, 2 Al at 1.88–1.94 Å
O ×1 at 0.1332 0.4950 0.6091; neighbours 1 H at 0.97 Å, 2 Al at 1.86–1.98 Å
O ×1 at 0.3581 0.0067 0.1051; neighbours 1 H at 0.96 Å, 2 Al at 1.90 Å
O ×1 at 0.8448 0.8134 0.3932; neighbours 1 H at 0.97 Å, 2 Al at 1.84–1.85 Å
O ×1 at 0.6628 0.3327 0.8933; neighbours 1 H at 0.97 Å, 2 Al at 1.89–1.91 Å
O ×1 at 0.1720 0.1701 0.6094; neighbours 2 Al at 1.81 Å
O ×1 at 0.3129 0.6883 0.0999; neighbours 1 H at 0.97 Å, 2 Al at 1.87 Å
O ×1 at 0.3090 0.3066 0.3870; neighbours 1 H at 0.96 Å, 2 Al at 1.89–1.97 Å
O ×1 at 0.1937 0.8304 0.8833; neighbours 1 H at 0.97 Å, 2 Al at 1.91–1.97 Å
O ×1 at 0.7019 0.6786 0.6089; neighbours 1 H at 0.97 Å, 2 Al at 1.91 Å
O ×1 at 0.8010 0.1796 0.1021; neighbours 1 H at 0.98 Å, 2 Al at 1.92 Å
Volume 51.5 Å³ per formula unit, formation energy -1.953 eV/atom

AlH3O3
Space group P-1 (No. 2), 14 atoms in the conventional cell
Cell: a = 4.950 Å, b = 5.001 Å, c = 5.344 Å, α = 62.12 °, β = 82.94 °, γ = 60.81 °
Al ×2 at 0.1660 0.6657 0.0022; neighbours 6 O at 1.89–1.90 Å
H ×2 at 0.3096 0.1239 0.7924; neighbours 1 O at 0.97 Å
H ×2 at 0.5730 0.3386 0.4185; neighbours 1 O at 0.96 Å
H ×2 at 0.1205 0.2122 0.4169; neighbours 1 O at 0.97 Å
O ×2 at 0.8834 0.8798 0.2115; neighbours 1 H at 0.97 Å, 2 Al at 1.90 Å
O ×2 at 0.4652 0.4937 0.7800; neighbours 1 H at 0.96 Å, 2 Al at 1.89–1.90 Å
O ×2 at 0.8377 0.7590 0.7745; neighbours 1 H at 0.97 Å, 2 Al at 1.89 Å
Volume 50.6 Å³ per formula unit, formation energy -1.979 eV/atom

* * *

MgAl4H12O12 polymorphs (±4 kcal/mol)

1) P1, 218.6 Å³ per formula unit, energy above the lowest 30.8 kcal/mol; a = 4.910 Å, b = 6.763 Å, c = 6.924 Å, α = 80.3 °, β = 78.2 °, γ = 78.5 °
   Mg: 1 H at 2.00 Å, 6 O at 2.06–2.52 Å
   Al: 6 O at 1.78–2.05 Å
   H: 0 to 1 O at 0.96–1.02 Å, 0 to 1 Mg at 2.00 Å
   O: 0 to 1 H at 0.96–1.02 Å, 2 Al at 1.78–2.05 Å, 0 to 1 Mg at 2.06–2.52 Å
2) P1, 231.2 Å³ per formula unit, energy above the lowest 14.3 kcal/mol; a = 5.117 Å, b = 7.067 Å, c = 7.277 Å, α = 90.4 °, β = 108.9 °, γ = 110.4 °
   Mg: 1 H at 1.80 Å, 4 O at 1.89–2.07 Å
   Al: 6 O at 1.78–2.03 Å
   H: 0 to 1 O at 0.96–0.98 Å, 0 to 1 Mg at 1.80 Å
   O: 0 to 1 H at 0.96–0.98 Å, 2 Al at 1.78–2.03 Å, 0 to 1 Mg at 1.89–2.07 Å
3) P1, 264.7 Å³ per formula unit, energy above the lowest 38.1 kcal/mol; a = 5.151 Å, b = 7.089 Å, c = 7.965 Å, α = 97.4 °, β = 100.7 °, γ = 108.9 °
   Mg: 1 H at 1.85 Å, 4 O at 1.93–2.10 Å
   Al: 5 to 6 O at 1.71–2.02 Å
   H: 0 to 1 O at 0.95–0.99 Å, 0 to 1 Mg at 1.85 Å
   O: 0 to 1 H at 0.95–0.99 Å, 1 to 2 Al at 1.71–2.02 Å, 0 to 1 Mg at 1.93–2.10 Å
4) P1, 219.8 Å³ per formula unit, energy above the lowest 11.7 kcal/mol; a = 5.112 Å, b = 6.975 Å, c = 7.048 Å, α = 79.1 °, β = 69.4 °, γ = 69.5 °
   Mg: 5 O at 1.95–2.28 Å, 1 H at 1.97 Å
   Al: 6 O at 1.81–2.03 Å
   H: 0 to 1 O at 0.96–1.00 Å, 0 to 1 Mg at 1.97 Å
   O: 0 to 1 H at 0.96–1.00 Å, 2 Al at 1.81–2.03 Å, 0 to 1 Mg at 1.95–2.28 Å
5) P1, 219.5 Å³ per formula unit, energy above the lowest 0.0 kcal/mol; a = 5.094 Å, b = 6.725 Å, c = 7.345 Å, α = 78.2 °, β = 70.5 °, γ = 68.4 °
   Mg: 6 O at 2.03–2.19 Å
   Al: 6 O at 1.81–2.02 Å
   H: 0 to 1 O at 0.96–1.00 Å
   O: 0 to 1 H at 0.96–1.00 Å, 2 Al at 1.81–2.02 Å, 0 to 1 Mg at 2.03–2.19 Å
6) P1, 228.2 Å³ per formula unit, energy above the lowest 9.4 kcal/mol; a = 4.992 Å, b = 5.859 Å, c = 8.448 Å, α = 73.6 °, β = 84.1 °, γ = 74.4 °
   Mg: 6 O at 2.04–2.16 Å
   Al: 5 to 6 O at 1.77–2.01 Å
   H: 0 to 1 O at 0.96–0.98 Å
   O: 0 to 1 H at 0.96–0.98 Å, 1 to 2 Al at 1.77–2.01 Å, 0 to 1 Mg at 2.04–2.16 Å

* * *

LiAl2H2O4 polymorphs (±6 kJ/mol)

1) Imm2, 81.1 Å³ per formula unit, relative energy 0.0 kJ/mol; a = 2.837 Å, b = 15.495 Å, c = 3.689 Å
   Li: 4 O at 2.39 Å
   Al: 6 O at 1.87–1.93 Å
   H: 1 O at 0.99 Å
   O: 2 to 4 Al at 1.87–1.93 Å, 0 to 1 H at 0.99 Å, 0 to 2 Li at 2.39 Å
2) Cm, 91.3 Å³ per formula unit, relative energy 23.9 kJ/mol; a = 16.780 Å, b = 2.899 Å, c = 3.754 Å, β = 90.5 °
   Li: 4 O at 1.93–2.39 Å
   Al: 6 O at 1.80–2.05 Å
   H: 1 O at 0.98–1.00 Å
   O: 2 to 4 Al at 1.80–2.05 Å, 0 to 2 Li at 1.93–2.39 Å, 0 to 1 H at 0.98–1.00 Å